## Relaxed crystal structures (computed, from a machine-learned potential, ±0.7 kcal/mol per atom)

### Ba5As3SO12
Space group P-1 (No. 2), 42 atoms in the conventional cell
Cell: a = 7.783 Å, b = 10.438 Å, c = 10.452 Å, α = 60.71 °, β = 89.49 °, γ = 89.15 °
Ba ×2 at 0.4991 0.3245 0.3382
Ba ×2 at 0.9991 0.6558 0.6693
Ba ×2 at 0.7585 0.7617 0.2574
Ba ×2 at 0.7483 0.9925 0.7515
Ba ×2 at 0.7437 0.2598 0.9836
As ×2 at 0.7556 0.6025 0.0297
As ×2 at 0.7421 0.3744 0.5893
As ×2 at 0.7515 0.0306 0.3690
S ×1 at 0.5000 0.0000 0.0000
S ×1 at 0.0000 0.0000 0.0000
O ×2 at 0.5938 0.6841 0.0731
O ×2 at 0.5713 0.2627 0.6368
O ×2 at 0.0610 0.3690 0.9037
O ×2 at 0.5649 0.0930 0.2772
O ×2 at 0.0782 0.7305 0.3648
O ×2 at 0.0909 0.9269 0.7573
O ×2 at 0.7506 0.8477 0.4838
O ×2 at 0.7605 0.6725 0.8461
O ×2 at 0.7389 0.4797 0.6707
O ×2 at 0.7284 0.4184 0.1169
O ×2 at 0.7409 0.4760 0.4043
O ×2 at 0.7785 0.1226 0.4623
Volume 370.2 Å³ per formula unit, formation energy -1227 kcal/mol

### Ba3TaAs3O
Space group Pnma (No. 62), 32 atoms in the conventional cell
Cell: a = 6.712 Å, b = 11.080 Å, c = 13.468 Å
Ba ×8 at 0.2436 0.5455 0.6307
Ba ×4 at 0.7270 0.2500 0.6278
Ta ×4 at 0.6623 0.2500 0.0458
As ×4 at 0.2713 0.7500 0.1338
As ×8 at 0.7364 0.9452 0.6181
O ×4 at 0.1157 0.7500 0.5531
Volume 250.4 Å³ per formula unit, formation energy -303 kcal/mol

### BaTiAs2O8
Space group C2/m (No. 12), 24 atoms in the conventional cell
Cell: a = 8.285 Å, b = 5.416 Å, c = 7.768 Å, β = 94.64 °
Ba ×2 at 0.5000 0.5000 0.0000
Ti ×2 at 0.5000 0.5000 0.5000
As ×4 at 0.3717 0.0000 0.7054
O ×4 at 0.3126 0.0000 0.9036
O ×8 at 0.4886 0.2527 0.6833
O ×4 at 0.2276 0.0000 0.5415
Volume 173.7 Å³ per formula unit, formation energy -657 kcal/mol